Relaxed crystal structures (computed, ±0.03 eV/atom)

Li2Mn2TiO6
Space group P2_1/c (No. 14), 66 atoms in the conventional cell
Cell: a = 9.090 Å, b = 10.148 Å, c = 8.538 Å, β = 117.77 °
Li ×4 at 0.0368 0.2715 0.4465; neighbours 4 O at 1.91–2.15 Å
Li ×4 at 0.3574 0.2257 0.2609; neighbours 4 O at 1.91–2.15 Å
Li ×4 at 0.6845 0.2232 0.2608; neighbours 4 O at 1.87–2.19 Å
Ti ×4 at 0.1653 0.5008 0.3366; neighbours 6 O at 1.92–2.02 Å, 2 Mn at 2.82–2.89 Å
Ti ×2 at 0.5000 0.5000 0.0000; neighbours 6 O at 1.94–2.01 Å, 2 Mn at 2.85 Å
Mn ×4 at 0.1676 0.9974 0.4998; neighbours 6 O at 1.91–2.33 Å, 1 Ti at 2.89 Å
Mn ×4 at 0.5006 0.4932 0.3343; neighbours 6 O at 1.90–2.34 Å, 1 Ti at 2.85 Å
Mn ×4 at 0.8338 0.4986 0.3327; neighbours 6 O at 1.90–2.25 Å, 1 Ti at 2.82 Å
O ×4 at 0.0773 0.6071 0.4597; neighbours 2 Mn at 1.90–2.25 Å, 1 Ti at 1.92 Å, 1 Li at 2.00 Å
O ×4 at 0.3875 0.5935 0.4391; neighbours 2 Mn at 1.93 Å, 1 Li at 2.01 Å, 1 Ti at 2.02 Å
O ×4 at 0.7512 0.6103 0.4543; neighbours 2 Mn at 1.91–2.34 Å, 1 Ti at 1.94 Å, 2 Li at 2.01–2.09 Å
O ×4 at 0.9157 0.1098 0.3753; neighbours 2 Mn at 1.91–2.33 Å, 2 Li at 1.91–2.19 Å, 1 Ti at 1.95 Å
O ×4 at 0.5792 0.1084 0.3673; neighbours 2 Mn at 1.92–2.30 Å, 1 Ti at 1.94 Å, 2 Li at 1.98–2.15 Å
O ×4 at 0.2791 0.0927 0.3887; neighbours 2 Mn at 1.93 Å, 1 Ti at 2.01 Å, 1 Li at 2.06 Å
O ×4 at 0.7451 0.8954 0.2928; neighbours 2 Mn at 1.91–2.21 Å, 1 Li at 1.91 Å, 1 Ti at 1.97 Å
O ×4 at 0.0523 0.9053 0.2741; neighbours 2 Mn at 1.92–1.95 Å, 1 Ti at 2.00 Å, 1 Li at 2.15 Å
O ×4 at 0.4096 0.8922 0.2877; neighbours 1 Li at 1.87 Å, 2 Mn at 1.90–2.24 Å, 1 Ti at 1.94 Å
Volume 116.2 Å³ per formula unit, formation energy -2.432 eV/atom

Li3Mn4TiO8
Space group P-1 (No. 2), 16 atoms in the conventional cell
Cell: a = 6.020 Å, b = 6.044 Å, c = 6.047 Å, α = 90.65 °, β = 119.84 °, γ = 119.31 °
Li ×1 at 0.5000 0.0000 0.5000; neighbours 6 O at 2.04–2.35 Å
Li ×1 at 0.5000 0.0000 0.0000; neighbours 6 O at 2.27–2.31 Å
Li ×1 at 0.0000 0.5000 0.0000; neighbours 6 O at 2.13–2.15 Å
Ti ×1 at 0.5000 0.5000 0.5000; neighbours 6 O at 1.98–2.01 Å
Mn ×1 at 0.0000 0.5000 0.5000; neighbours 6 O at 2.13–2.16 Å
Mn ×1 at 0.0000 0.0000 0.0000; neighbours 6 O at 2.13–2.16 Å
Mn ×1 at 0.0000 0.0000 0.5000; neighbours 6 O at 2.14–2.17 Å
Mn ×1 at 0.5000 0.5000 0.0000; neighbours 6 O at 1.94–2.27 Å
O ×2 at 0.4963 0.7131 0.2476; neighbours 2 Mn at 1.98–2.17 Å, 1 Ti at 2.01 Å, 3 Li at 2.14–2.30 Å
O ×2 at 0.4996 0.7464 0.7192; neighbours 1 Ti at 1.98 Å, 2 Li at 2.04–2.27 Å, 3 Mn at 2.15–2.27 Å
O ×2 at 0.0380 0.2697 0.2685; neighbours 1 Ti at 1.98 Å, 3 Mn at 2.13–2.16 Å, 2 Li at 2.15–2.31 Å
O ×2 at 0.0487 0.2743 0.7747; neighbours 4 Mn at 1.94–2.16 Å, 2 Li at 2.13–2.35 Å
Volume 156.7 Å³ per formula unit, formation energy -2.351 eV/atom

Li2Mn3TiO8
Space group P1 (No. 1), 56 atoms in the conventional cell
Cell: a = 8.083 Å, b = 8.124 Å, c = 8.658 Å, α = 89.92 °, β = 89.51 °, γ = 89.86 °
Li ×1 at 0.0018 0.9990 0.0006; neighbours 4 O at 1.92–2.02 Å
Li ×1 at 0.7457 0.2513 0.7493; neighbours 4 O at 1.94–2.04 Å
Li ×1 at 0.2549 0.7504 0.7450; neighbours 4 O at 1.94–2.09 Å
Li ×1 at 0.9984 0.4971 0.5092; neighbours 4 O at 1.96–1.98 Å
Li ×1 at 0.4978 0.0040 0.4945; neighbours 4 O at 1.92–1.99 Å
Li ×1 at 0.7554 0.7454 0.2490; neighbours 4 O at 1.92–2.01 Å
Li ×1 at 0.2414 0.2488 0.2437; neighbours 4 O at 1.90–2.00 Å
Li ×1 at 0.5011 0.5048 0.0069; neighbours 4 O at 1.95–1.99 Å
Ti ×1 at 0.1298 0.3758 0.8718; neighbours 6 O at 1.90–2.02 Å, 2 Mn at 2.83–2.88 Å
Ti ×1 at 0.8672 0.8832 0.6268; neighbours 6 O at 1.85–2.06 Å, 2 Mn at 2.88 Å
Ti ×1 at 0.3716 0.6142 0.3723; neighbours 6 O at 1.86–2.05 Å, 1 Mn at 2.84 Å
Ti ×1 at 0.6283 0.1200 0.1290; neighbours 6 O at 1.88–2.01 Å, 2 Mn at 2.85–2.89 Å
Mn ×1 at 0.8746 0.6235 0.8686; neighbours 6 O at 1.86–1.95 Å, 1 Ti at 2.88 Å
Mn ×1 at 0.6228 0.8702 0.8826; neighbours 6 O at 1.89–2.24 Å
Mn ×1 at 0.3728 0.1250 0.8835; neighbours 6 O at 1.89–2.17 Å, 1 Ti at 2.83 Å
Mn ×1 at 0.6267 0.6217 0.6217; neighbours 6 O at 1.92–2.17 Å, 1 Ti at 2.88 Å
Mn ×1 at 0.3789 0.3682 0.6219; neighbours 6 O at 1.89–2.21 Å
Mn ×1 at 0.1319 0.1232 0.6243; neighbours 6 O at 1.90–2.19 Å, 1 Ti at 2.90 Å
Mn ×1 at 0.6295 0.3765 0.3702; neighbours 6 O at 1.87–1.94 Å, 1 Ti at 2.84 Å
Mn ×1 at 0.8776 0.1277 0.3744; neighbours 6 O at 1.89–2.21 Å
Mn ×1 at 0.1240 0.8767 0.3773; neighbours 6 O at 1.88–1.96 Å
Mn ×1 at 0.8731 0.3786 0.1198; neighbours 6 O at 1.92–2.17 Å, 1 Ti at 2.89 Å
Mn ×1 at 0.1212 0.6302 0.1203; neighbours 6 O at 1.92–2.23 Å
Mn ×1 at 0.3735 0.8788 0.1358; neighbours 6 O at 1.86–1.94 Å, 1 Ti at 2.85 Å
O ×1 at 0.8848 0.3943 0.8721; neighbours 2 Mn at 1.86–2.15 Å, 1 Li at 1.94 Å, 1 Ti at 1.99 Å
O ×1 at 0.1086 0.6152 0.8693; neighbours 2 Mn at 1.89–2.18 Å, 1 Li at 1.94 Å, 1 Ti at 1.95 Å
O ×1 at 0.3837 0.8828 0.9116; neighbours 3 Mn at 1.94–1.98 Å, 1 Li at 2.09 Å
O ×1 at 0.8640 0.8609 0.8564; neighbours 2 Mn at 1.93–1.96 Å, 1 Ti at 2.00 Å, 1 Li at 2.02 Å
O ×1 at 0.6112 0.1102 0.8997; neighbours 2 Mn at 1.94–1.96 Å, 1 Ti at 1.99 Å, 1 Li at 2.04 Å
O ×1 at 0.6402 0.6384 0.8716; neighbours 3 Mn at 1.89–2.17 Å, 1 Li at 1.95 Å
O ×1 at 0.3640 0.3642 0.8751; neighbours 1 Ti at 1.90 Å, 2 Mn at 1.95–2.20 Å, 1 Li at 1.97 Å
O ×1 at 0.1392 0.1393 0.8762; neighbours 2 Mn at 1.89–2.19 Å, 1 Li at 1.92 Å, 1 Ti at 1.92 Å
O ×1 at 0.8626 0.6340 0.6470; neighbours 2 Mn at 1.92 Å, 1 Li at 1.96 Å, 1 Ti at 2.03 Å
O ×1 at 0.6378 0.8610 0.6238; neighbours 1 Ti at 1.86 Å, 2 Mn at 1.95–2.24 Å, 1 Li at 1.97 Å
O ×1 at 0.3661 0.1361 0.6328; neighbours 3 Mn at 1.89–2.17 Å, 1 Li at 1.92 Å
O ×1 at 0.3903 0.6101 0.6020; neighbours 2 Mn at 1.92–1.97 Å, 1 Ti at 2.00 Å, 1 Li at 2.00 Å
O ×1 at 0.1411 0.3604 0.6420; neighbours 2 Mn at 1.93 Å, 1 Li at 1.97 Å, 1 Ti at 2.00 Å
O ×1 at 0.6159 0.3821 0.5931; neighbours 3 Mn at 1.93–1.96 Å, 1 Li at 2.02 Å
O ×1 at 0.8912 0.1095 0.6286; neighbours 1 Ti at 1.85 Å, 1 Li at 1.94 Å, 2 Mn at 1.95–2.21 Å
O ×1 at 0.1200 0.8861 0.5984; neighbours 2 Mn at 1.92–1.94 Å, 1 Li at 2.01 Å, 1 Ti at 2.06 Å
O ×1 at 0.6141 0.6067 0.3713; neighbours 2 Mn at 1.87–2.17 Å, 1 Li at 1.92 Å, 1 Ti at 1.96 Å
O ×1 at 0.3896 0.3865 0.3673; neighbours 1 Ti at 1.86 Å, 2 Mn at 1.94–2.21 Å, 1 Li at 1.97 Å
O ×1 at 0.1102 0.1080 0.3762; neighbours 3 Mn at 1.88–2.16 Å, 1 Li at 1.93 Å
O ×1 at 0.6395 0.1408 0.3602; neighbours 2 Mn at 1.92 Å, 1 Li at 1.97 Å, 1 Ti at 2.01 Å
O ×1 at 0.8895 0.8848 0.3935; neighbours 2 Mn at 1.90–1.98 Å, 1 Li at 2.01 Å, 1 Ti at 2.03 Å
O ×1 at 0.8604 0.3642 0.3696; neighbours 3 Mn at 1.87–2.17 Å, 1 Li at 1.98 Å
O ×1 at 0.1361 0.6421 0.3769; neighbours 2 Mn at 1.91–2.23 Å, 1 Ti at 1.92 Å, 1 Li at 1.98 Å
O ×1 at 0.3602 0.8663 0.3568; neighbours 2 Mn at 1.92 Å, 1 Li at 1.99 Å, 1 Ti at 2.05 Å
O ×1 at 0.6366 0.3662 0.1475; neighbours 2 Mn at 1.93 Å, 1 Li at 1.99 Å, 1 Ti at 2.01 Å
O ×1 at 0.8601 0.1397 0.1239; neighbours 1 Ti at 1.88 Å, 1 Li at 1.93 Å, 2 Mn at 1.94–2.18 Å
O ×1 at 0.1350 0.8662 0.1518; neighbours 3 Mn at 1.93–1.96 Å, 1 Li at 2.01 Å
O ×1 at 0.1097 0.3932 0.1040; neighbours 2 Mn at 1.92 Å, 1 Li at 2.00 Å, 1 Ti at 2.02 Å
O ×1 at 0.3592 0.6426 0.1425; neighbours 2 Mn at 1.92 Å, 1 Li at 1.98 Å, 1 Ti at 2.01 Å
O ×1 at 0.8854 0.6195 0.0933; neighbours 3 Mn at 1.92–1.97 Å, 1 Li at 1.99 Å
O ×1 at 0.6074 0.8870 0.1354; neighbours 2 Mn at 1.89–2.20 Å, 1 Ti at 1.90 Å, 1 Li at 1.93 Å
O ×1 at 0.3863 0.1073 0.1317; neighbours 2 Mn at 1.86–2.16 Å, 1 Li at 1.90 Å, 1 Ti at 1.96 Å
Volume 142.1 Å³ per formula unit, formation energy -2.368 eV/atom

Li3Mn4TiO8
Space group P-1 (No. 2), 32 atoms in the conventional cell
Cell: a = 6.000 Å, b = 6.038 Å, c = 10.429 Å, α = 74.83 °, β = 73.52 °, γ = 60.36 °
Li ×2 at 0.7713 0.7285 0.2565; neighbours 6 O at 2.19–2.44 Å
Li ×1 at 0.5000 0.0000 0.0000; neighbours 6 O at 2.07–2.21 Å
Li ×1 at 0.0000 0.5000 0.5000; neighbours 6 O at 2.11–2.16 Å
Li ×2 at 0.2604 0.7564 0.2373; neighbours 5 O at 2.02–2.39 Å
Ti ×1 at 0.5000 0.5000 0.0000; neighbours 6 O at 1.94–2.03 Å
Ti ×1 at 0.0000 0.0000 0.5000; neighbours 6 O at 1.98–2.00 Å
Mn ×1 at 0.5000 0.5000 0.5000; neighbours 6 O at 2.15–2.16 Å
Mn ×1 at 0.0000 0.0000 0.0000; neighbours 6 O at 1.95–2.25 Å
Mn ×2 at 0.7430 0.7641 0.7521; neighbours 6 O at 2.14–2.23 Å
Mn ×1 at 0.0000 0.5000 0.0000; neighbours 6 O at 2.14–2.18 Å
Mn ×1 at 0.5000 0.0000 0.5000; neighbours 6 O at 1.93–2.24 Å
Mn ×2 at 0.2521 0.7504 0.7497; neighbours 6 O at 2.12–2.20 Å
O ×2 at 0.8550 0.8880 0.3926; neighbours 2 Mn at 1.97–2.20 Å, 1 Ti at 2.00 Å, 3 Li at 2.16–2.39 Å
O ×2 at 0.3848 0.3903 0.8827; neighbours 1 Ti at 1.94 Å, 3 Li at 2.02–2.34 Å, 2 Mn at 2.14 Å
O ×2 at 0.6119 0.6693 0.6131; neighbours 4 Mn at 1.93–2.16 Å, 1 Li at 2.14 Å
O ×2 at 0.1150 0.1149 0.1155; neighbours 4 Mn at 1.95–2.23 Å, 2 Li at 2.09–2.13 Å
O ×2 at 0.1109 0.6564 0.6158; neighbours 1 Ti at 2.00 Å, 2 Li at 2.11–2.23 Å, 3 Mn at 2.13–2.15 Å
O ×2 at 0.6365 0.1395 0.1060; neighbours 3 Mn at 2.00–2.22 Å, 1 Ti at 2.03 Å, 2 Li at 2.07–2.44 Å
O ×2 at 0.3421 0.8738 0.3775; neighbours 1 Ti at 1.98 Å, 2 Li at 2.04–2.34 Å, 3 Mn at 2.15–2.24 Å
O ×2 at 0.8460 0.3937 0.8765; neighbours 1 Ti at 2.00 Å, 2 Li at 2.05–2.19 Å, 3 Mn at 2.15–2.25 Å
Volume 155.8 Å³ per formula unit, formation energy -2.347 eV/atom

---

Relaxed crystal structures (±3 kJ/mol per atom)

Li3Mn4TiO8
Space group P-1 (No. 2), 32 atoms in the conventional cell
Cell: a = 6.006 Å, b = 6.074 Å, c = 10.355 Å, α = 89.15 °, β = 73.24 °, γ = 60.59 °
Li ×2 at 0.5450 0.7143 0.7491; neighbours 5 O at 2.10–2.45 Å
Li ×2 at 0.9964 0.7565 0.7595; neighbours 5 O at 2.04–2.31 Å
Li ×2 at 0.0137 0.2357 0.7485; neighbours 6 O at 2.06–2.25 Å
Ti ×1 at 0.0000 0.5000 0.0000; neighbours 6 O at 1.95–2.02 Å
Ti ×1 at 0.0000 0.0000 0.5000; neighbours 6 O at 1.98–2.00 Å
Mn ×1 at 0.0000 0.5000 0.5000; neighbours 6 O at 2.14–2.17 Å
Mn ×2 at 0.5066 0.2387 0.7516; neighbours 6 O at 2.13–2.25 Å
Mn ×1 at 0.0000 0.0000 0.0000; neighbours 6 O at 1.94–2.26 Å
Mn ×1 at 0.5000 0.0000 0.0000; neighbours 6 O at 2.13–2.18 Å
Mn ×1 at 0.5000 0.5000 0.5000; neighbours 6 O at 2.14–2.17 Å
Mn ×1 at 0.5000 0.5000 0.0000; neighbours 6 O at 2.14–2.18 Å
Mn ×1 at 0.5000 0.0000 0.5000; neighbours 6 O at 1.93–2.25 Å
O ×2 at 0.2533 0.8898 0.6066; neighbours 2 Mn at 1.97–2.17 Å, 1 Ti at 1.98 Å, 3 Li at 2.13–2.45 Å
O ×2 at 0.2293 0.3827 0.1162; neighbours 1 Ti at 1.95 Å, 3 Li at 2.07–2.25 Å, 2 Mn at 2.14–2.18 Å
O ×2 at 0.2800 0.3304 0.6132; neighbours 4 Mn at 1.93–2.16 Å, 1 Li at 2.11 Å
O ×2 at 0.2290 0.8845 0.1150; neighbours 4 Mn at 1.94–2.25 Å, 2 Li at 2.11 Å
O ×2 at 0.7825 0.8735 0.6240; neighbours 1 Ti at 1.98 Å, 2 Li at 2.06–2.21 Å, 3 Mn at 2.15–2.25 Å
O ×2 at 0.7591 0.3946 0.1232; neighbours 1 Ti at 1.99 Å, 2 Li at 2.04–2.30 Å, 3 Mn at 2.14–2.26 Å
O ×2 at 0.7731 0.3415 0.6186; neighbours 1 Ti at 2.00 Å, 2 Li at 2.12–2.19 Å, 3 Mn at 2.13–2.17 Å
O ×2 at 0.7845 0.8546 0.1102; neighbours 3 Mn at 2.00–2.22 Å, 1 Ti at 2.02 Å, 1 Li at 2.06 Å
Volume 155.7 Å³ per formula unit, formation energy -3622 kJ/mol

Li5Mn3TiO8
Space group P1 (No. 1), 68 atoms in the conventional cell
Cell: a = 8.382 Å, b = 8.493 Å, c = 8.662 Å, α = 89.97 °, β = 89.75 °, γ = 89.86 °
Li: neighbours 3 to 6 O at 1.83–2.48 Å
Ti: neighbours 6 O at 1.89–2.15 Å
Mn: neighbours 6 O at 1.91–2.35 Å
O: neighbours 2 to 3 Mn at 1.91–2.35 Å, 2 to 4 Li at 1.83–2.48 Å, 0 to 1 Ti at 1.89–2.15 Å
Volume 154.2 Å³ per formula unit, formation energy -3819 kJ/mol

Li2MnTiO4
Space group P1 (No. 1), 8 atoms in the conventional cell
Cell: a = 4.079 Å, b = 4.086 Å, c = 5.382 Å, α = 112.16 °, β = 112.13 °, γ = 90.09 °
Li ×1 at 0.2418 0.7545 0.4960; neighbours 4 O at 2.02–2.06 Å
Li ×1 at 0.5026 0.4971 0.9997; neighbours 6 O at 2.05–2.29 Å
Ti ×1 at 0.7258 0.2756 0.5007; neighbours 6 O at 1.90–2.19 Å
Mn ×1 at 0.0044 0.9955 0.9997; neighbours 6 O at 2.06–2.27 Å
O ×1 at 0.9682 0.4530 0.9198; neighbours 1 Ti at 1.92 Å, 2 Li at 2.05–2.09 Å, 2 Mn at 2.06–2.09 Å
O ×1 at 0.5482 0.0326 0.0827; neighbours 1 Ti at 1.91 Å, 2 Li at 2.05–2.10 Å, 2 Mn at 2.06–2.08 Å
O ×1 at 0.7492 0.7404 0.5020; neighbours 2 Ti at 1.90–2.19 Å, 3 Li at 2.02–2.29 Å, 1 Mn at 2.27 Å
O ×1 at 0.2597 0.2513 0.4993; neighbours 2 Ti at 1.90–2.18 Å, 3 Li at 2.02–2.28 Å, 1 Mn at 2.27 Å
Volume 75.9 Å³ per formula unit, formation energy -2024 kJ/mol